# Relaxed crystal structure (calculated, from a machine-learned potential, ±0.03 eV/atom)

### MgMoP2O7
Space group P1 (No. 1), 11 atoms in the conventional cell
Cell: a = 4.712 Å, b = 6.002 Å, c = 6.125 Å, α = 103.31 °, β = 108.43 °, γ = 108.33 °
Mg ×1 at 0.0516 0.3805 0.3009; neighbours 5 O at 2.00–2.26 Å
Mo ×1 at 0.6968 0.8570 0.8673; neighbours 5 O at 2.08–2.73 Å
P ×1 at 0.0833 0.8429 0.4056; neighbours 4 O at 1.49–1.60 Å
P ×1 at 0.0873 0.2793 0.7366; neighbours 4 O at 1.49–1.63 Å
O ×1 at 0.1284 0.0161 0.6669; neighbours 2 P at 1.60–1.63 Å, 1 Mo at 2.73 Å
O ×1 at 0.3785 0.7715 0.4857; neighbours 1 P at 1.55 Å, 1 Mg at 2.14 Å, 1 Mo at 2.17 Å
O ×1 at 0.0786 0.0034 0.2435; neighbours 1 P at 1.53 Å, 1 Mo at 2.18 Å, 1 Mg at 2.26 Å
O ×1 at 0.7866 0.5981 0.2880; neighbours 1 P at 1.49 Å, 1 Mg at 2.07 Å
O ×1 at 0.9797 0.2582 0.9454; neighbours 1 P at 1.53 Å, 1 Mg at 2.01 Å, 1 Mo at 2.20 Å
O ×1 at 0.8312 0.2695 0.5120; neighbours 1 P at 1.49 Å, 1 Mg at 2.00 Å
O ×1 at 0.4188 0.4838 0.8085; neighbours 1 P at 1.50 Å, 1 Mo at 2.08 Å
Volume 145.2 Å³ per formula unit, formation energy -2.182 eV/atom

* * *

# Relaxed crystal structures (±5 kJ/mol per atom)

### Rb3Tm
Space group I4/mmm (No. 139), 8 atoms in the conventional cell
Cell: a = 6.629 Å, c = 13.276 Å
Rb ×4 at 0.0000 0.5000 0.2500
Rb ×2 at 0.5000 0.5000 0.0000
Tm ×2 at 0.0000 0.0000 0.0000
Volume 291.7 Å³ per formula unit, formation energy 128 kJ/mol
Same arrangement of atoms: Ir3Pb, Pm3Tm, Rh3Ga, Rb3Tb

### Al2O3
Space group C2/c (No. 15), 20 atoms in the conventional cell
Cell: a = 8.713 Å, b = 5.684 Å, c = 5.081 Å, β = 114.59 °
Al ×8 at 0.1654 0.0909 0.0801
O ×8 at 0.2865 0.1088 0.8506
O ×4 at 0.5000 0.4587 0.7500
Volume 57.2 Å³ per formula unit, formation energy -1609 kJ/mol

### AlTi3O6
Space group P-3m1 (No. 164), 40 atoms in the conventional cell
Cell: a = 5.898 Å, c = 14.411 Å
Ti ×6 at 0.1577 0.8423 0.6625
Ti ×3 at 0.5000 0.5000 0.0000
Ti ×1 at 0.0000 0.0000 0.5000
Ti ×2 at 0.6667 0.3333 0.1812
Al ×2 at 0.3333 0.6667 0.4598
Al ×2 at 0.0000 0.0000 0.1250
O ×2 at 0.3333 0.6667 0.5823
O ×2 at 0.0000 0.0000 0.2474
O ×2 at 0.6667 0.3333 0.9382
O ×6 at 0.3410 0.1705 0.5803
O ×6 at 0.9597 0.4798 0.2583
O ×6 at 0.6644 0.8322 0.9132
Volume 108.6 Å³ per formula unit, formation energy -3007 kJ/mol

### Bi5Si3N9
Space group P1 (No. 1), 68 atoms in the conventional cell
Cell: a = 7.945 Å, b = 7.983 Å, c = 15.742 Å, α = 91.01 °, β = 91.35 °, γ = 93.18 °
Si: neighbours 4 N at 1.67–1.82 Å
Bi: neighbours 3 to 6 N at 2.12–2.98 Å
N: neighbours 1 to 2 Si at 1.67–1.82 Å, 1 to 4 Bi at 2.12–2.98 Å
Volume 249.1 Å³ per formula unit, formation energy 170 kJ/mol

### Li6CoMn3O10
Space group P1 (No. 1), 20 atoms in the conventional cell
Cell: a = 2.848 Å, b = 4.971 Å, c = 12.388 Å, α = 78.54 °, β = 89.33 °, γ = 74.86 °
Li ×1 at 0.6763 0.6023 0.8882
Li ×1 at 0.1096 0.8018 0.7105
Li ×1 at 0.5060 0.0058 0.5000
Li ×1 at 0.9062 0.2051 0.3029
Li ×1 at 0.3011 0.3860 0.0985
Li ×1 at 0.3912 0.2031 0.7984
Mn ×1 at 0.9851 0.9964 0.9915
Mn ×1 at 0.7980 0.4071 0.6059
Mn ×1 at 0.6037 0.7974 0.2024
Co ×1 at 0.2205 0.5967 0.4019
O ×1 at 0.3663 0.2588 0.9552
O ×1 at 0.7450 0.5079 0.7360
O ×1 at 0.1758 0.6750 0.5467
O ×1 at 0.5970 0.8659 0.3534
O ×1 at 0.9213 0.0824 0.1465
O ×1 at 0.0401 0.8962 0.8617
O ×1 at 0.4174 0.1433 0.6416
O ×1 at 0.8387 0.3348 0.4515
O ×1 at 0.2883 0.5083 0.2568
O ×1 at 0.6124 0.7256 0.0505
Volume 165.8 Å³ per formula unit, formation energy -4009 kJ/mol

### Lu5BSi3
Space group P6_3/mcm (No. 193), 18 atoms in the conventional cell
Cell: a = 8.279 Å, c = 6.110 Å
Lu ×6 at 0.7601 0.0000 0.7500
Lu ×4 at 0.3333 0.6667 0.5000
Si ×6 at 0.0000 0.5998 0.2500
B ×2 at 0.0000 0.0000 0.0000
Volume 181.3 Å³ per formula unit, formation energy -541 kJ/mol
Same arrangement of atoms: Y5Si3C, Tm5NiPb3, Cr5Si3C, Er5BSi3